# Lowest-energy products of mixtures of solids, 0 K (computed)

4 PdO + 4 Co → Pd + Co3O4 + CoPd3   -5.06 ± 0.2 eV
CeBr3 + GeBr4: no products of lower energy found
Ce2Te3 + SnTe: no products of lower energy found
Al2O3 + Sm2O3 → 2 SmAlO3   -0.82 ± 0.17 eV
Er2O3 + Tb2O3: no products of lower energy found
CaTe + Cu: no products of lower energy found
2 MoF6 + 3 Zr → 2 Mo + 3 ZrF4   -25.98 ± 0.3 eV
PrCl3 + PaCl5: no products of lower energy found
TcBr4 + LuBr3: no products of lower energy found
3 CuO + 2 Y → 3 Cu + Y2O3   -15.11 ± 0.16 eV

PrBr3 + OsBr4: no products of lower energy found
DyBr3 + PmBr3: no products of lower energy found
2 TlCl3 + 2 Eu -> TlCl + TlEu2Cl5   −1442 ± 19 kJ/mol
5 NiO + 2 Ta -> 5 Ni + Ta2O5   −886 ± 20 kJ/mol

HoN + BN: no products of lower energy found
ZrTe2 + NiTe: no products of lower energy found

Cr2Te3 + Tm2Te3: no products of lower energy found
ReCl4 + 2 Sn ⟶ Re + 2 SnCl2   -78 ± 3 kcal/mol
2 CCl3 + 3 Mg ⟶ 2 C + 3 MgCl2   -409 ± 5 kcal/mol
TmI3 + Cd: no products of lower energy found

CeN + LaN → LaCeN2   −4 ± 13 kJ/mol
CrO3 + 6 Li → Cr + 3 Li2O   −1216 ± 19 kJ/mol
GeTe + Ba → Ge + BaTe   −393 ± 11 kJ/mol
2 As2Se3 + 3 Re → 4 As + 3 ReSe2   −253 ± 50 kJ/mol
SrBr2 + Y: no products of lower energy found
3 NbBr5 + 5 Ac → 3 Nb + 5 AcBr3   −2996 ± 40 kJ/mol
Gd2Se3 + Tb2Se3: no products of lower energy found
PtS + Li2S: no products of lower energy found

NdF3 + XeF4: no products of lower energy found
CoBr2 + Rh: no products of lower energy found
18 Al2O3 + 9 SrO → 4 Sr2Al6O11 + SrAl12O19   -176 ± 15 kcal/mol